# Lowest-energy products of mixtures of solids, 0 K (calculated)

PuO2 + V2O5: no products of lower energy found

CaBr2 + HBr: no products of lower energy found

PBr3 + CdBr2: no products of lower energy found

---

# Reaction energies between solids at 0 K

PuO2 + 2 TeO2 ⟶ PuTe2O6   -1 ± 30 kJ/mol
Tl2S + Ag2S ⟶ 2 TlAgS   -9 ± 13 kJ/mol
4 RbBr + CdBr2 ⟶ Rb4CdBr6   -24 ± 8 kJ/mol

---

# Oxides of Pu (±4 kJ/mol per atom of the compound)

{"compound": "Pu2O3", "O per Pu": "1.50", "formation energy per Pu (kJ/mol)": "-837", "formation energy per O (kJ/mol)": "-558"}
{"compound": "PuO2", "O per Pu": "2.00", "formation energy per Pu (kJ/mol)": "-1044", "formation energy per O (kJ/mol)": "-522"}

2 Pu2O3 + O2 → 4 PuO2: -829 ± 20 kJ/mol, or -415 per O

---

# Lowest-energy products of mixtures of solids, 0 K

PuO2 + UO3: no products of lower energy found
USe3 + ReSe2: no products of lower energy found
RbI + HfI4: no products of lower energy found

---

# Bond lengths by coordination number

{"bond": "Pu(IV)–O", "neighbours": "6", "average length, median (Å)": "2.21", "average length, middle 80% (Å)": "2.17–2.23", "crystals": "4", "example": "SrPuO3"}

---

# Lowest-energy products of mixtures of solids, 0 K

PuO2 + Dy2O3: no products of lower energy found

CdSe + RuSe2: no products of lower energy found

MoO2 + In2O3: no products of lower energy found

Na2S + Hf: no products of lower energy found

ThCl4 + KCl: no products of lower energy found

LaCl3 + NbCl5: no products of lower energy found

BCl3 + MgCl2: no products of lower energy found

AcN + Hf -> Ac + HfN
Formation energies (kJ/mol): AcN -225.2; Hf 0.0; Ac 0.0; HfN -356.6.
ΔE = 1×(0.0) + 1×(-356.6) − 1×(-225.2) − 1×(0.0) ≈ -131 ± 20 kJ/mol

P2O5 + Re: no products of lower energy found

LaBr3 + SnBr2: no products of lower energy found

---

PuO2 + Nb2O5: no products of lower energy found
5 GeO2 + 4 Tl2O ⟶ Tl8Ge5O14   −47 ± 10 kcal/mol
Hg2F2 + TbF3: no products of lower energy found
Np2Se5 + 10 K ⟶ 2 Np + 5 K2Se   −216 ± 15 kcal/mol
Sc2Se3 + Hg: no products of lower energy found
3 TcCl4 + 4 Bi ⟶ 3 Tc + 4 BiCl3   −92 ± 9 kcal/mol

---

3 PuO2 + 4 Lu → 3 Pu + 2 Lu2O3   -703 ± 20 kJ/mol
3 PbS + 2 Y → 3 Pb + Y2S3   -889 ± 30 kJ/mol